Crystal structure (calculated, ±0.7 kcal/mol per atom)

### MgMn6O7F5
Space group P1 (No. 1), 19 atoms in the conventional cell
Cell: a = 5.061 Å, b = 5.801 Å, c = 7.672 Å, α = 83.69 °, β = 84.42 °, γ = 80.06 °
Mg ×1 at 0.5187 0.8068 0.1597; neighbours 3 F at 1.94–2.06 Å, 3 O at 1.97–2.09 Å
Mn ×1 at 0.4245 0.4112 0.9765; neighbours 4 O at 1.80–2.07 Å
Mn ×1 at 0.5127 0.1799 0.3424; neighbours 3 O at 1.83–1.95 Å, 3 F at 1.93–2.27 Å
Mn ×1 at 0.5358 0.8399 0.6706; neighbours 3 O at 1.85–1.89 Å, 3 F at 2.00–2.33 Å
Mn ×1 at 0.0154 0.6791 0.3449; neighbours 3 O at 1.81–1.99 Å, 3 F at 1.94–2.36 Å
Mn ×1 at 0.8349 0.3377 0.6681; neighbours 4 O at 2.00–2.31 Å, 2 F at 2.42–2.55 Å
Mn ×1 at 0.0016 0.9974 0.0157; neighbours 4 O at 1.84–2.37 Å, 2 F at 1.96–2.16 Å
O ×1 at 0.8441 0.6715 0.5638; neighbours 3 Mn at 1.81–2.02 Å
O ×1 at 0.8077 0.9577 0.2429; neighbours 3 Mn at 1.90–1.95 Å, 1 Mg at 2.01 Å
O ×1 at 0.7934 0.2732 0.9354; neighbours 3 Mn at 1.84–2.04 Å
O ×1 at 0.6346 0.1249 0.5625; neighbours 3 Mn at 1.83–2.00 Å
O ×1 at 0.4276 0.5573 0.7567; neighbours 3 Mn at 1.80–2.31 Å
O ×1 at 0.3372 0.1597 0.1326; neighbours 3 Mn at 1.87–2.37 Å, 1 Mg at 2.09 Å
O ×1 at 0.2005 0.6855 0.1035; neighbours 1 Mg at 1.97 Å, 3 Mn at 1.99–2.07 Å
F ×1 at 0.7055 0.8199 0.9268; neighbours 1 Mg at 1.94 Å, 2 Mn at 2.16–2.20 Å
F ×1 at 0.6798 0.4928 0.2546; neighbours 1 Mg at 1.96 Å, 2 Mn at 2.15–2.36 Å
F ×1 at 0.3367 0.8443 0.4091; neighbours 1 Mg at 2.06 Å, 3 Mn at 2.15–2.33 Å
F ×1 at 0.1824 0.3653 0.4311; neighbours 3 Mn at 1.93–2.42 Å
F ×1 at 0.2068 0.0222 0.7865; neighbours 3 Mn at 1.96–2.55 Å
Volume 219.8 Å³ per formula unit, formation energy -1031 kcal/mol


### Zn3Al2S6
Space group R3 (No. 146), 33 atoms in the conventional cell
Cell: a = 6.534 Å, c = 18.283 Å
Al ×3 at 0.3333 0.6667 0.6650; neighbours 4 S at 2.26–2.28 Å
Al ×3 at 0.0000 0.0000 0.3343; neighbours 4 S at 2.25–2.27 Å
Zn ×9 at 0.6887 0.6844 0.5000; neighbours 4 S at 2.26–2.38 Å
S ×9 at 0.6777 0.6653 0.3717; neighbours 2 Al at 2.25 Å, 1 Zn at 2.35 Å
S ×3 at 0.6667 0.3333 0.5435; neighbours 1 Al at 2.27 Å, 3 Zn at 2.36 Å
S ×3 at 0.0000 0.0000 0.5519; neighbours 3 Zn at 2.26 Å
S ×3 at 0.3333 0.6667 0.5404; neighbours 1 Al at 2.28 Å, 3 Zn at 2.38 Å
Volume 225.3 Å³ per formula unit, formation energy −295 kcal/mol